Relaxed crystal structure (calculated, ±3 kJ/mol per atom)

Mo3Se4
Space group P-1 (No. 2), 14 atoms in the conventional cell
Cell: a = 4.653 Å, b = 6.329 Å, c = 9.408 Å, α = 79.32 °, β = 78.54 °, γ = 73.63 °
Mo ×2 at 0.6329 0.1450 0.9069
Mo ×2 at 0.2603 0.6939 0.5664
Mo ×2 at 0.2547 0.9477 0.7992
Se ×2 at 0.5450 0.5479 0.7764
Se ×2 at 0.7883 0.6946 0.4215
Se ×2 at 0.9321 0.7538 0.0135
Se ×2 at 0.2108 0.0090 0.3371
Volume 129.0 Å³ per formula unit, formation energy -162 kJ/mol

---

### MoSe2
Space group P-6m2 (No. 187), 3 atoms in the conventional cell
Cell: a = 3.273 Å, c = 14.204 Å
Mo ×1 at 0.3333 0.6667 0.0000; neighbours 6 Se at 2.52 Å
Se ×2 at 0.6667 0.3333 0.1172; neighbours 3 Mo at 2.52 Å
Volume 131.7 Å³ per formula unit, formation energy -197 kJ/mol